Polymorphs of WTe3O12 (computed, machine-learned potential, ±2 kcal/mol)

a) P2, 206.1 Å³ per formula unit, energy above the lowest 22.4 kcal/mol
   Te: 6 O at 1.90–1.96 Å
   W: 6 O at 1.87–1.95 Å
   O: 0 to 1 W at 1.87–1.95 Å, 1 to 2 Te at 1.90–1.96 Å
b) P-1, 182.2 Å³ per formula unit, energy above the lowest 0.0 kcal/mol
   Te: 6 O at 1.88–1.91 Å
   W: 6 O at 1.89 Å
   O: 1 to 2 Te at 1.88–1.91 Å, 0 to 1 W at 1.89 Å